# Crystal structure (calculated, ±5 kJ/mol per atom)

Pd2CuHg
Space group I-4m2 (No. 119), 8 atoms in the conventional cell
Cell: a = 3.914 Å, c = 7.808 Å
Cu ×2 at 0.0000 0.5000 0.7500; neighbours 4 Hg at 2.76 Å, 8 Pd at 2.76 Å
Hg ×2 at 0.5000 0.5000 0.5000; neighbours 8 Pd at 2.76 Å, 4 Cu at 2.76 Å
Pd ×2 at 0.0000 0.0000 0.5000; neighbours 4 Cu at 2.76 Å, 4 Pd at 2.76 Å, 4 Hg at 2.77 Å
Pd ×2 at 0.5000 0.0000 0.7500; neighbours 4 Hg at 2.76 Å, 4 Pd at 2.76 Å, 4 Cu at 2.77 Å
Volume 59.8 Å³ per formula unit, formation energy -87 kJ/mol
Same arrangement of atoms: Mg2CdGa, Pd2AgAu, Pd2CuTl, CoCuZn2